# Relaxed crystal structures (calculated, ±6 kJ/mol per atom)

### Na12Zn4Ta2Si6S3O36
Space group Cc (No. 9), 252 atoms in the conventional cell
Cell: a = 15.420 Å, b = 9.107 Å, c = 21.883 Å, β = 90.84 °
Na: neighbours 5 to 9 O at 2.20–3.01 Å
Ta: neighbours 6 O at 1.88–2.18 Å
Zn: neighbours 4 O at 1.89–2.24 Å
Si: neighbours 4 O at 1.57–1.72 Å
S: neighbours 4 O at 1.45–1.51 Å
O: neighbours 0 to 1 Si at 1.57–1.72 Å, 0 to 1 Zn at 1.89–2.24 Å, 1 to 4 Na at 2.20–3.01 Å, 0 to 1 S at 1.45–1.51 Å, 0 to 1 Ta at 1.88–2.18 Å
Volume 768.1 Å³ per formula unit, formation energy -14675 kJ/mol

### La3Ac
Space group P6_3/mmc (No. 194), 8 atoms in the conventional cell
Cell: a = 7.659 Å, c = 6.171 Å
Ac ×2 at 0.6667 0.3333 0.2500
La ×6 at 0.3304 0.1652 0.7500
Volume 156.8 Å³ per formula unit, formation energy 7 kJ/mol
Same arrangement of atoms: Mg3Tc, Rh3Tl, K3Ti, PmEr3

---

# Relaxed crystal structures (±0.05 eV per atom)

SiN2F6
Space group P1 (No. 1), 9 atoms in the conventional cell
Cell: a = 4.501 Å, b = 4.647 Å, c = 7.077 Å, α = 83.18 °, β = 84.10 °, γ = 63.96 °
Si ×1 at 0.0887 0.0121 0.9985; neighbours 4 F at 1.55 Å
N ×1 at 0.4371 0.5805 0.4629; neighbours 1 N at 1.23 Å, 1 F at 1.38 Å
N ×1 at 0.3393 0.3854 0.5411; neighbours 1 N at 1.23 Å, 1 F at 1.38 Å
F ×1 at 0.4377 0.7259 0.0103; neighbours 1 Si at 1.55 Å
F ×1 at 0.1289 0.3292 0.9879; neighbours 1 Si at 1.55 Å
F ×1 at 0.2038 0.3111 0.3984; neighbours 1 N at 1.38 Å
F ×1 at 0.8673 0.9943 0.1786; neighbours 1 Si at 1.55 Å
F ×1 at 0.9250 0.0056 0.8172; neighbours 1 Si at 1.55 Å
F ×1 at 0.5722 0.6560 0.6051; neighbours 1 N at 1.38 Å
Volume 131.8 Å³ per formula unit, formation energy -16.58 eV per formula unit

LiMnH8S2O12
Space group P1 (No. 1), 96 atoms in the conventional cell
Cell: a = 9.117 Å, b = 10.530 Å, c = 11.325 Å, α = 63.66 °, β = 71.19 °, γ = 89.59 °
Li: neighbours 4 O at 1.89–2.16 Å
Mn: neighbours 6 O at 1.86–2.31 Å
H: neighbours 1 O at 0.97–1.00 Å
S: neighbours 4 O at 1.43–1.54 Å
O: neighbours 0 to 1 S at 1.43–1.54 Å, 0 to 1 Li at 1.89–2.16 Å, 0 to 1 Mn at 1.86–2.31 Å, 0 to 2 H at 0.97–1.00 Å
Volume 227.6 Å³ per formula unit, formation energy -35.05 eV per formula unit